# Relaxed crystal structures (calculated, ±6 kJ/mol per atom)

Li3As7
Space group Pbca (No. 61), 160 atoms in the conventional cell
Cell: a = 12.395 Å, b = 22.333 Å, c = 12.476 Å
Li ×8 at 0.7805 0.1950 0.5375; neighbours 6 As at 2.62–2.95 Å, 2 Li at 2.76–2.97 Å
Li ×8 at 0.0146 0.1495 0.2454; neighbours 6 As at 2.69–3.08 Å, 1 Li at 2.84 Å
Li ×8 at 0.1210 0.5197 0.4180; neighbours 7 As at 2.59–3.08 Å, 1 Li at 2.99 Å
Li ×8 at 0.8153 0.6843 0.0049; neighbours 4 As at 2.66–2.71 Å, 1 Li at 2.97 Å
Li ×8 at 0.8021 0.1534 0.3303; neighbours 4 As at 2.54–2.70 Å, 2 Li at 2.76–2.84 Å
Li ×8 at 0.1610 0.0728 0.7490; neighbours 4 As at 2.70–2.84 Å, 1 Li at 2.99 Å
As ×8 at 0.1555 0.7890 0.8547; neighbours 2 As at 2.42 Å, 4 Li at 2.62–2.81 Å
As ×8 at 0.0253 0.8698 0.3897; neighbours 3 As at 2.41–2.51 Å, 1 Li at 2.95 Å
As ×8 at 0.6411 0.2241 0.3708; neighbours 2 As at 2.40 Å, 4 Li at 2.59–2.78 Å
As ×8 at 0.8852 0.3016 0.2433; neighbours 3 As at 2.42–2.51 Å, 1 Li at 2.88 Å
As ×8 at 0.9096 0.0390 0.8432; neighbours 3 As at 2.40–2.53 Å, 2 Li at 3.03–3.08 Å
As ×8 at 0.9880 0.2102 0.0123; neighbours 3 As at 2.41–2.43 Å
As ×8 at 0.3499 0.4893 0.5308; neighbours 3 As at 2.42–2.44 Å
As ×8 at 0.0837 0.3075 0.2363; neighbours 3 As at 2.40–2.50 Å, 1 Li at 2.84 Å
As ×8 at 0.8555 0.0463 0.2860; neighbours 2 As at 2.42 Å, 4 Li at 2.54–3.08 Å
As ×8 at 0.5244 0.6876 0.4463; neighbours 2 As at 2.41–2.43 Å, 4 Li at 2.66–2.70 Å
As ×8 at 0.1666 0.0448 0.2628; neighbours 3 As at 2.42–2.50 Å, 1 Li at 3.01 Å
As ×8 at 0.2609 0.0774 0.5548; neighbours 2 As at 2.40–2.42 Å, 3 Li at 2.59–2.72 Å
As ×8 at 0.5751 0.0672 0.4109; neighbours 3 As at 2.39–2.53 Å, 3 Li at 2.65–2.94 Å
As ×8 at 0.2175 0.0820 0.9625; neighbours 2 As at 2.39–2.44 Å, 3 Li at 2.63–2.76 Å
Volume 215.9 Å³ per formula unit, formation energy -317 kJ/mol

LiNdSe2
Space group I4_1/amd (No. 141), 16 atoms in the conventional cell, origin choice 2
Cell: a = 5.791 Å, c = 11.640 Å
Li ×4 at 0.5000 0.7500 0.3750; neighbours 6 Se at 2.90–2.91 Å
Nd ×4 at 0.5000 0.7500 0.8750; neighbours 6 Se at 2.90 Å
Se ×8 at 0.0000 0.2500 0.1251; neighbours 3 Nd at 2.90 Å, 3 Li at 2.90–2.91 Å
Volume 97.6 Å³ per formula unit, formation energy -736 kJ/mol
Same arrangement of atoms: LiNiO2, CePrO2, LiDySe2, NaTlO2

Al4CO
Space group Pm (No. 6), 6 atoms in the conventional cell
Cell: a = 2.776 Å, b = 2.971 Å, c = 9.647 Å, β = 90.48 °
Al ×1 at 0.8855 0.5000 0.4053; neighbours 6 Al at 2.78–2.97 Å
Al ×1 at 0.8736 0.0000 0.0578; neighbours 2 O at 1.83 Å, 4 Al at 2.79 Å
Al ×1 at 0.3679 0.5000 0.8594; neighbours 12 Al at 2.78–2.97 Å
Al ×1 at 0.8627 0.0000 0.6550; neighbours 10 Al at 2.78–2.97 Å
C ×1 at 0.3829 0.0000 0.3403; neighbours 1 O at 1.53 Å
O ×1 at 0.3773 0.0000 0.1821; neighbours 1 C at 1.53 Å, 2 Al at 1.83 Å
Volume 79.6 Å³ per formula unit, formation energy -106 kJ/mol

Li3V2H2P4O16
Space group P1 (No. 1), 54 atoms in the conventional cell
Cell: a = 9.134 Å, b = 9.223 Å, c = 9.564 Å, α = 65.11 °, β = 69.84 °, γ = 65.60 °
Li ×1 at 0.3392 0.0512 0.2923; neighbours 6 O at 2.01–2.36 Å
Li ×1 at 0.5070 0.7270 0.2942; neighbours 3 O at 1.85–2.15 Å
Li ×1 at 0.0198 0.9057 0.9330; neighbours 3 O at 1.87–2.17 Å
Li ×1 at 0.1129 0.2499 0.8052; neighbours 4 O at 1.99–2.23 Å
Li ×1 at 0.4791 0.9818 0.6033; neighbours 4 O at 1.86–2.12 Å
Li ×1 at 0.8304 0.7230 0.6981; neighbours 4 O at 1.86–2.44 Å
V ×1 at 0.5055 0.3912 0.3117; neighbours 5 O at 1.86–2.07 Å
V ×1 at 0.0747 0.3753 0.1215; neighbours 6 O at 1.90–2.17 Å
V ×1 at 0.0180 0.5047 0.4426; neighbours 6 O at 1.90–2.21 Å
V ×1 at 0.3963 0.4112 0.8180; neighbours 4 O at 1.60–1.84 Å
P ×1 at 0.2128 0.5594 0.5703; neighbours 3 O at 1.60–1.71 Å
P ×1 at 0.2410 0.5758 0.1048; neighbours 3 O at 1.56–1.69 Å
P ×1 at 0.1209 0.0863 0.5765; neighbours 4 O at 1.48–1.69 Å
P ×1 at 0.1971 0.0026 0.1163; neighbours 3 O at 1.51–1.60 Å
P ×1 at 0.7549 0.8714 0.3915; neighbours 4 O at 1.48–1.64 Å
P ×1 at 0.7455 0.7181 0.0709; neighbours 3 O at 1.54–1.85 Å
P ×1 at 0.6795 0.4169 0.5430; neighbours 3 O at 1.57–1.76 Å
P ×1 at 0.7964 0.4398 0.9873; neighbours 4 O at 1.49–1.57 Å
H ×1 at 0.6425 0.9982 0.0875; neighbours 1 O at 1.00 Å
H ×1 at 0.7318 0.9836 0.8119; neighbours 1 O at 1.02 Å
H ×1 at 0.8854 0.1743 0.3351; neighbours 1 O at 0.98 Å
H ×1 at 0.6658 0.3357 0.9204; neighbours 1 O at 0.97 Å
O ×1 at 0.1718 0.0170 0.9610; neighbours 1 P at 1.52 Å, 2 Li at 2.01–2.17 Å
O ×1 at 0.5385 0.9996 0.7757; neighbours 1 O at 1.33 Å, 1 Li at 1.99 Å
O ×1 at 0.7217 0.3749 0.1577; neighbours 1 P at 1.49 Å, 1 V at 2.01 Å
O ×1 at 0.3303 0.8583 0.1969; neighbours 1 P at 1.51 Å, 2 Li at 1.85–2.35 Å
O ×1 at 0.1518 0.4385 0.2487; neighbours 1 P at 1.67 Å, 2 V at 1.96–2.02 Å
O ×1 at 0.0244 0.5674 0.6138; neighbours 1 P at 1.60 Å, 1 Li at 1.93 Å, 1 V at 1.98 Å
O ×1 at 0.5750 0.0395 0.1792; neighbours 1 H at 1.00 Å, 1 O at 1.45 Å, 1 Li at 2.03 Å
O ×1 at 0.2690 0.4792 0.4329; neighbours 1 P at 1.61 Å, 2 V at 2.07–2.18 Å
O ×1 at 0.4232 0.4891 0.1232; neighbours 1 P at 1.56 Å, 1 V at 1.91 Å
O ×1 at 0.2842 0.3789 0.7175; neighbours 1 P at 1.71 Å, 1 V at 1.80 Å, 1 Li at 2.09 Å
O ×1 at 0.5771 0.1579 0.4032; neighbours 1 O at 1.50 Å, 1 V at 1.86 Å, 1 Li at 2.12 Å
O ×1 at 0.6858 0.8131 0.5628; neighbours 1 P at 1.48 Å, 2 Li at 1.86–1.93 Å
O ×1 at 0.9129 0.5913 0.1077; neighbours 1 P at 1.54 Å, 1 V at 1.91 Å
O ×1 at 0.0401 0.9729 0.7157; neighbours 1 P at 1.48 Å, 1 Li at 1.87 Å
O ×1 at 0.0813 0.0981 0.4108; neighbours 1 O at 1.45 Å, 1 P at 1.69 Å, 1 Li at 2.18 Å
O ×1 at 0.3045 0.0170 0.5224; neighbours 1 P at 1.51 Å, 2 Li at 1.86–2.01 Å
O ×1 at 0.9240 0.7786 0.3245; neighbours 1 P at 1.49 Å, 1 V at 2.21 Å
O ×1 at 0.7808 0.8878 0.9741; neighbours 1 P at 1.55 Å, 1 Li at 2.14 Å
O ×1 at 0.9477 0.2353 0.3423; neighbours 1 H at 0.98 Å, 1 O at 1.45 Å, 1 V at 2.17 Å
O ×1 at 0.0649 0.2628 0.5858; neighbours 1 P at 1.52 Å, 1 V at 2.02 Å, 1 Li at 2.23 Å
O ×1 at 0.2299 0.1668 0.1004; neighbours 1 P at 1.60 Å, 1 V at 1.90 Å, 1 Li at 2.06 Å
O ×1 at 0.6140 0.8862 0.3116; neighbours 1 O at 1.45 Å, 1 P at 1.64 Å, 2 Li at 2.15–2.36 Å
O ×1 at 0.5725 0.4893 0.4121; neighbours 1 P at 1.60 Å, 1 V at 1.93 Å, 1 Li at 1.93 Å
O ×1 at 0.7466 0.6375 0.9233; neighbours 2 P at 1.57–1.85 Å, 1 Li at 1.94 Å
O ×1 at 0.5208 0.5216 0.6693; neighbours 1 V at 1.73 Å, 1 P at 1.76 Å
O ×1 at 0.7480 0.0651 0.3371; neighbours 1 O at 1.50 Å, 1 P at 1.62 Å
O ×1 at 0.7934 0.5307 0.4696; neighbours 1 P at 1.57 Å, 1 V at 1.90 Å
O ×1 at 0.9827 0.3695 0.9617; neighbours 1 P at 1.52 Å, 1 Li at 1.99 Å, 1 V at 2.01 Å
O ×1 at 0.6910 0.0059 0.7160; neighbours 1 H at 1.02 Å, 1 O at 1.33 Å, 1 Li at 2.44 Å
O ×1 at 0.2438 0.5066 0.9661; neighbours 1 P at 1.69 Å, 2 V at 1.84–2.12 Å
O ×1 at 0.5234 0.2408 0.9030; neighbours 1 V at 1.60 Å
O ×1 at 0.7520 0.3880 0.8753; neighbours 1 H at 0.97 Å, 1 P at 1.56 Å
Volume 325.6 Å³ per formula unit, formation energy -4810 kJ/mol

BeVO3
Space group Cm (No. 8), 10 atoms in the conventional cell
Cell: a = 9.775 Å, b = 3.306 Å, c = 3.718 Å, β = 112.08 °
Be ×2 at 0.0168 0.0000 0.4771; neighbours 4 O at 1.60–1.79 Å
V ×2 at 0.8744 0.5000 0.8795; neighbours 5 O at 1.65–1.98 Å
O ×2 at 0.1927 0.0000 0.6950; neighbours 1 Be at 1.60 Å, 1 V at 1.65 Å
O ×2 at 0.9445 0.5000 0.4530; neighbours 2 Be at 1.79 Å, 2 V at 1.95–1.98 Å
O ×2 at 0.9714 0.0000 0.9953; neighbours 1 Be at 1.68 Å, 2 V at 1.87 Å
Volume 55.7 Å³ per formula unit, formation energy -1240 kJ/mol

VOF3
Space group P2_1/c (No. 14), 20 atoms in the conventional cell
Cell: a = 4.680 Å, b = 7.896 Å, c = 9.419 Å, β = 115.40 °
V ×4 at 0.4680 0.2329 0.9750; neighbours 1 O at 1.56 Å, 3 F at 1.73–1.75 Å
O ×4 at 0.2833 0.1112 0.3759; neighbours 1 V at 1.56 Å
F ×4 at 0.1559 0.7443 0.5156; neighbours 1 V at 1.73 Å
F ×4 at 0.2579 0.0533 0.8771; neighbours 1 V at 1.75 Å
F ×4 at 0.4902 0.2632 0.1609; neighbours 1 V at 1.73 Å
Volume 78.6 Å³ per formula unit, formation energy -1263 kJ/mol

URu2B2
Space group Cmmm (No. 65), 10 atoms in the conventional cell
Cell: a = 2.977 Å, b = 14.348 Å, c = 2.891 Å
U ×2 at 0.5000 0.0000 0.0000; neighbours 8 U at 2.89–4.15 Å, 2 B at 3.04 Å, 8 Ru at 3.09 Å
B ×4 at 0.5000 0.7881 0.0000; neighbours 2 B at 1.85 Å, 6 Ru at 2.21–2.34 Å, 1 U at 3.04 Å
Ru ×4 at 0.0000 0.1596 0.5000; neighbours 6 B at 2.21–2.34 Å, 6 Ru at 2.89–2.99 Å, 4 U at 3.09 Å
Volume 61.8 Å³ per formula unit, formation energy -107 kJ/mol

MgSc4Fe4O12
Space group P1 (No. 1), 21 atoms in the conventional cell
Cell: a = 5.194 Å, b = 5.553 Å, c = 7.891 Å, α = 89.34 °, β = 87.63 °, γ = 86.71 °
Mg ×1 at 0.3967 0.2369 0.0915; neighbours 5 O at 1.90–2.16 Å
Sc ×1 at 0.0085 0.9631 0.7267; neighbours 6 O at 2.02–2.73 Å
Sc ×1 at 0.5060 0.4464 0.7044; neighbours 6 O at 2.03–2.20 Å
Sc ×1 at 0.5447 0.6225 0.2852; neighbours 7 O at 2.04–2.74 Å
Sc ×1 at 0.9559 0.0163 0.2062; neighbours 5 O at 1.99–2.20 Å
Fe ×1 at 0.9682 0.5056 0.9917; neighbours 5 O at 1.96–2.56 Å
Fe ×1 at 0.0166 0.5228 0.4937; neighbours 6 O at 1.94–2.27 Å
Fe ×1 at 0.5029 0.8415 0.9010; neighbours 5 O at 1.97–2.35 Å
Fe ×1 at 0.4864 0.0450 0.4951; neighbours 6 O at 1.93–2.18 Å
O ×1 at 0.1950 0.4741 0.2742; neighbours 2 Fe at 1.94–2.56 Å, 1 Sc at 2.04 Å, 1 Mg at 2.16 Å
O ×1 at 0.1953 0.2449 0.6026; neighbours 2 Fe at 1.96–1.99 Å, 2 Sc at 2.10–2.20 Å
O ×1 at 0.1590 0.0419 0.9565; neighbours 1 Mg at 2.03 Å, 2 Sc at 2.07–2.20 Å, 1 Fe at 2.08 Å
O ×1 at 0.3009 0.7450 0.5893; neighbours 2 Fe at 2.09–2.14 Å, 3 Sc at 2.13–2.74 Å
O ×1 at 0.3385 0.5269 0.9347; neighbours 2 Fe at 1.97–2.00 Å, 1 Sc at 2.03 Å, 1 Mg at 2.04 Å
O ×1 at 0.3405 0.9807 0.2805; neighbours 1 Fe at 1.93 Å, 1 Mg at 2.07 Å, 2 Sc at 2.10–2.20 Å
O ×1 at 0.6365 0.0911 0.7463; neighbours 2 Fe at 1.97–2.18 Å, 2 Sc at 2.02–2.08 Å
O ×1 at 0.7396 0.3141 0.1368; neighbours 1 Mg at 1.90 Å, 1 Fe at 1.96 Å, 2 Sc at 2.03–2.25 Å
O ×1 at 0.6817 0.3667 0.4660; neighbours 2 Fe at 2.01–2.11 Å, 2 Sc at 2.10–2.12 Å
O ×1 at 0.7430 0.7885 0.0877; neighbours 2 Fe at 1.98–2.04 Å, 2 Sc at 1.99–2.07 Å
O ×1 at 0.8066 0.8429 0.4267; neighbours 2 Fe at 2.01–2.11 Å, 3 Sc at 2.12–2.73 Å
O ×1 at 0.8400 0.6207 0.7533; neighbours 2 Sc at 2.09–2.14 Å, 3 Fe at 2.10–2.35 Å
Volume 227.0 Å³ per formula unit, formation energy -5471 kJ/mol